## Crystal structures (calculated, from a machine-learned potential, ±0.05 eV per atom)

U3O10
Space group P-1 (No. 2), 26 atoms in the conventional cell
Cell: a = 6.831 Å, b = 7.114 Å, c = 9.832 Å, α = 82.47 °, β = 71.54 °, γ = 63.05 °
U ×2 at 0.3171 0.7660 0.3192; neighbours 6 O at 1.80–2.26 Å
U ×2 at 0.7427 0.7326 0.4808; neighbours 7 O at 1.79–2.72 Å
U ×2 at 0.5311 0.7528 0.9301; neighbours 7 O at 1.77–2.39 Å
O ×2 at 0.3994 0.5902 0.1327; neighbours 3 U at 2.13–2.39 Å
O ×2 at 0.4577 0.9233 0.1346; neighbours 3 U at 2.19–2.34 Å
O ×2 at 0.8499 0.7498 0.2909; neighbours 1 U at 1.79 Å
O ×2 at 0.3778 0.9217 0.4690; neighbours 3 U at 2.19–2.28 Å
O ×2 at 0.1044 0.6255 0.4819; neighbours 3 U at 2.23–2.30 Å
O ×2 at 0.4273 0.4524 0.6464; neighbours 2 U at 1.83–2.72 Å
O ×2 at 0.9475 0.0009 0.6706; neighbours 1 U at 1.80 Å
O ×2 at 0.6355 0.7267 0.6789; neighbours 2 U at 1.85–2.35 Å
O ×2 at 0.2447 0.8625 0.9224; neighbours 1 U at 1.77 Å
O ×2 at 0.8259 0.6397 0.9203; neighbours 1 U at 1.77 Å
Volume 202.0 Å³ per formula unit, formation energy -35.31 eV per formula unit

TmRh2Zn
Space group Fm-3m (No. 225), 16 atoms in the conventional cell
Cell: a = 6.333 Å
Tm ×4 at 0.5000 0.5000 0.5000; neighbours 8 Rh at 2.74 Å, 6 Zn at 3.17 Å, 12 Tm at 4.48 Å
Zn ×4 at 0.0000 0.0000 0.0000; neighbours 8 Rh at 2.74 Å, 6 Tm at 3.17 Å
Rh ×8 at 0.2500 0.2500 0.2500; neighbours 4 Zn at 2.74 Å, 4 Tm at 2.74 Å, 6 Rh at 3.17 Å
Volume 63.5 Å³ per formula unit, formation energy -2.86 eV per formula unit

Dy2RuRh
Space group Fm-3m (No. 225), 16 atoms in the conventional cell
Cell: a = 6.743 Å
Dy ×8 at 0.2500 0.7500 0.7500; neighbours 4 Rh at 2.92 Å, 4 Ru at 2.92 Å, 18 Dy at 3.37–4.77 Å
Ru ×4 at 0.5000 0.5000 0.5000; neighbours 8 Dy at 2.92 Å, 6 Rh at 3.37 Å
Rh ×4 at 0.0000 0.0000 0.0000; neighbours 8 Dy at 2.92 Å, 6 Ru at 3.37 Å
Volume 76.7 Å³ per formula unit, formation energy -2.42 eV per formula unit